Relaxed crystal structures (computed, from a machine-learned potential, ±0.05 eV/atom)

LiFeCl4
Space group P2_1/c (No. 14), 24 atoms in the conventional cell
Cell: a = 7.022 Å, b = 6.284 Å, c = 12.659 Å, β = 93.43 °
Li ×4 at 0.1442 0.9924 0.8675; neighbours 6 Cl at 2.48–2.67 Å
Fe ×4 at 0.2984 0.6798 0.6010; neighbours 4 Cl at 2.18–2.23 Å
Cl ×4 at 0.5716 0.6814 0.6922; neighbours 1 Fe at 2.18 Å, 1 Li at 2.48 Å
Cl ×4 at 0.0649 0.8246 0.6882; neighbours 1 Fe at 2.23 Å, 2 Li at 2.53–2.62 Å
Cl ×4 at 0.3105 0.6754 0.9446; neighbours 1 Fe at 2.18 Å, 1 Li at 2.48 Å
Cl ×4 at 0.1869 0.3560 0.5649; neighbours 1 Fe at 2.22 Å, 2 Li at 2.67 Å
Volume 139.4 Å³ per formula unit, formation energy -1.394 eV/atom

---

Ca2Mg3Si
Space group P6_3/mmc (No. 194), 12 atoms in the conventional cell
Cell: a = 6.101 Å, c = 9.187 Å
Ca ×4 at 0.6667 0.3333 0.4429; neighbours 9 Mg at 3.33–3.53 Å, 4 Ca at 3.54–3.68 Å, 3 Si at 3.56 Å
Mg ×6 at 0.8338 0.6675 0.7500; neighbours 2 Si at 2.89 Å, 4 Mg at 3.04–3.06 Å, 6 Ca at 3.33–3.53 Å
Si ×2 at 0.0000 0.0000 0.0000; neighbours 6 Mg at 2.89 Å, 6 Ca at 3.56 Å
Volume 148.1 Å³ per formula unit, formation energy -0.137 eV/atom